# Crystal structure (calculated, ±3 kJ/mol per atom)

Pr8N3Br13O
Space group Cc (No. 9), 100 atoms in the conventional cell
Cell: a = 21.824 Å, b = 8.287 Å, c = 16.670 Å, β = 118.99 °
Pr ×4; neighbours 2 N at 2.32–2.36 Å, 6 Br at 2.89–3.66 Å
Pr ×4; neighbours 1 N at 2.29 Å, 1 O at 2.37 Å, 6 Br at 2.88–3.63 Å
Pr ×4; neighbours 1 N at 2.26 Å, 1 O at 2.36 Å, 6 Br at 2.98–3.88 Å
Pr ×4; neighbours 1 N at 2.26 Å, 1 O at 2.35 Å, 6 Br at 2.99–3.85 Å
Pr ×4; neighbours 2 N at 2.31–2.39 Å, 7 Br at 3.03–3.71 Å
Pr ×4; neighbours 2 N at 2.27–2.44 Å, 7 Br at 3.03–3.73 Å
Pr ×4; neighbours 1 N at 2.24 Å, 1 O at 2.40 Å, 6 Br at 2.94–3.41 Å
Pr ×4; neighbours 2 N at 2.28–2.38 Å, 6 Br at 2.94–3.54 Å
Br ×4; neighbours 4 Pr at 3.11–3.41 Å
Br ×4; neighbours 4 Pr at 3.05–3.54 Å
Br ×4; neighbours 5 Pr at 3.05–3.88 Å
Br ×4; neighbours 5 Pr at 3.05–3.85 Å
Br ×4; neighbours 3 Pr at 2.88–3.25 Å
Br ×4; neighbours 3 Pr at 2.89–3.15 Å
Br ×4; neighbours 5 Pr at 3.09–3.71 Å
Br ×4; neighbours 5 Pr at 3.10–3.73 Å
Br ×4; neighbours 4 Pr at 3.14–3.28 Å
Br ×4; neighbours 3 Pr at 2.93–3.11 Å
Br ×4; neighbours 3 Pr at 2.93–3.12 Å
Br ×4; neighbours 3 Pr at 2.94–3.13 Å
Br ×4; neighbours 3 Pr at 2.94–3.14 Å
N ×4; neighbours 4 Pr at 2.26–2.38 Å
N ×4; neighbours 4 Pr at 2.24–2.44 Å
N ×4; neighbours 4 Pr at 2.27–2.39 Å
O ×4; neighbours 4 Pr at 2.35–2.40 Å
Volume 659.3 Å³ per formula unit, formation energy -5439 kJ/mol

# Polymorphs of PrC2BrO7 (±7 kJ/mol)

a) P2_1/c, 165.7 Å³ per formula unit, energy above the lowest 26.4 kJ/mol; a = 6.000 Å, b = 16.079 Å, c = 6.903 Å, β = 95.7 °
   Pr: 8 O at 1.92–2.89 Å
   C: 2 O at 1.16–1.26 Å, 0 to 1 C at 1.54 Å
   Br: 2 O at 1.74 Å
   O: 0 to 1 C at 1.16–1.26 Å, 0 to 2 Pr at 1.92–2.89 Å, 0 to 1 Br at 1.74 Å
b) P2_1/c, 154.5 Å³ per formula unit, energy above the lowest 0.0 kJ/mol; a = 5.986 Å, b = 13.904 Å, c = 7.630 Å, β = 103.3 °
   Pr: 9 O at 2.25–3.00 Å
   C: 2 O at 1.16–1.27 Å, 0 to 1 C at 1.53 Å
   Br: 1 O at 1.79 Å
   O: 0 to 1 C at 1.16–1.27 Å, 1 to 2 Pr at 2.25–3.00 Å, 0 to 1 O at 1.33 Å, 0 to 1 Br at 1.79 Å

# Lowest-energy products of mixtures of solids, 0 K

PrBr3 + Mn: no products of lower energy found
HfTe2 + In: no products of lower energy found
3 OsSe2 + 4 La ⟶ 3 Os + 2 La2Se3   -20.34 ± 0.5 eV
TlCl + LaCl3: no products of lower energy found